Crystal structures (calculated, ±1.2 kcal/mol per atom)

### Ba2Nd2Si4O13
Space group P-1 (No. 2), 42 atoms in the conventional cell
Cell: a = 6.624 Å, b = 8.876 Å, c = 10.038 Å, α = 86.38 °, β = 73.46 °, γ = 86.27 °
Ba ×2 at 0.2738 0.1690 0.4430
Ba ×2 at 0.7468 0.6730 0.9237
Nd ×2 at 0.1937 0.8789 0.1011
Nd ×2 at 0.3107 0.6081 0.3959
Si ×2 at 0.1060 0.4390 0.6879
Si ×2 at 0.3016 0.6219 0.8461
Si ×2 at 0.8232 0.1134 0.3238
Si ×2 at 0.3888 0.0682 0.8231
O ×2 at 0.1675 0.7742 0.8135
O ×2 at 0.8391 0.9040 0.0636
O ×2 at 0.8503 0.5166 0.1639
O ×2 at 0.5303 0.6046 0.7393
O ×2 at 0.0553 0.0386 0.2975
O ×2 at 0.6540 0.9822 0.3220
O ×2 at 0.0278 0.4241 0.3677
O ×2 at 0.3058 0.6290 0.0039
O ×2 at 0.3326 0.4132 0.5743
O ×2 at 0.5270 0.2162 0.7971
O ×2 at 0.7172 0.1837 0.4706
O ×2 at 0.4830 0.0714 0.1205
O ×2 at 0.9705 0.2903 0.7075
Volume 282.0 Å³ per formula unit, formation energy -1695 kcal/mol

---

### BaMn2O5
Space group C2/m (No. 12), 16 atoms in the conventional cell
Cell: a = 11.869 Å, b = 3.901 Å, c = 3.860 Å, β = 90.78 °
Ba ×2 at 0.0000 0.0000 0.5000
Mn ×4 at 0.6631 0.0000 0.0359
O ×2 at 0.5000 0.0000 0.0000
O ×4 at 0.8223 0.0000 0.0106
O ×4 at 0.6546 0.0000 0.4874
Volume 89.4 Å³ per formula unit, formation energy -386 kcal/mol

---

### MgSi2
Space group Cm (No. 8), 24 atoms in the conventional cell
Cell: a = 10.206 Å, b = 3.634 Å, c = 12.015 Å, β = 101.03 °
Mg ×2 at 0.4829 0.0000 0.8360
Mg ×2 at 0.8473 0.5000 0.1559
Mg ×2 at 0.4664 0.0000 0.4004
Mg ×2 at 0.5721 0.5000 0.6235
Si ×2 at 0.6129 0.0000 0.1189
Si ×2 at 0.7099 0.5000 0.8470
Si ×2 at 0.7993 0.0000 0.7004
Si ×2 at 0.6790 0.5000 0.4160
Si ×2 at 0.7542 0.0000 0.9787
Si ×2 at 0.4896 0.5000 0.0297
Si ×2 at 0.7408 0.0000 0.3085
Si ×2 at 0.8495 0.5000 0.5853
Volume 54.7 Å³ per formula unit, formation energy 10 kcal/mol


CsCoTiOF5
Space group Pnma (No. 62), 36 atoms in the conventional cell
Cell: a = 7.383 Å, b = 7.279 Å, c = 10.384 Å
Cs ×4; neighbours 15 F at 3.14–3.81 Å, 3 O at 3.38–3.73 Å
Ti ×4; neighbours 2 O at 1.69–2.14 Å, 4 F at 1.92 Å
Co ×4; neighbours 6 F at 1.98–2.05 Å
O ×4; neighbours 2 Ti at 1.69–2.14 Å, 3 Cs at 3.38–3.73 Å
F ×4; neighbours 2 Co at 1.98 Å, 3 Cs at 3.14–3.77 Å
F ×8; neighbours 1 Ti at 1.93 Å, 1 Co at 2.05 Å, 3 Cs at 3.14–3.81 Å
F ×8; neighbours 1 Ti at 1.92 Å, 1 Co at 2.04 Å, 3 Cs at 3.16–3.76 Å
Volume 139.5 Å³ per formula unit, formation energy -633 kcal/mol

Ce2RuCo3Ge4
Space group P-4m2 (No. 115), 10 atoms in the conventional cell
Cell: a = 4.095 Å, c = 10.127 Å
Ce ×2; neighbours 10 Ge at 3.18–3.80 Å, 6 Co at 3.23–3.28 Å, 2 Ru at 3.28 Å, 4 Ce at 4.10 Å
Co ×1; neighbours 4 Ge at 2.36 Å, 4 Co at 2.90 Å, 4 Ce at 3.23 Å
Co ×1; neighbours 4 Ge at 2.39 Å, 4 Ru at 2.90 Å, 4 Ce at 3.28 Å
Co ×1; neighbours 4 Ge at 2.36 Å, 4 Co at 2.90 Å, 4 Ce at 3.23 Å
Ge ×2; neighbours 2 Ru at 2.39 Å, 2 Co at 2.39 Å, 1 Ge at 2.65 Å, 5 Ce at 3.19–3.80 Å
Ge ×2; neighbours 4 Co at 2.36 Å, 1 Ge at 2.65 Å, 5 Ce at 3.18–3.67 Å
Ru ×1; neighbours 4 Ge at 2.39 Å, 4 Co at 2.90 Å, 4 Ce at 3.28 Å
Volume 169.8 Å³ per formula unit, formation energy -164 kcal/mol

K3NaTh2O6
Space group C2/c (No. 15), 48 atoms in the conventional cell
Cell: a = 6.261 Å, b = 10.853 Å, c = 12.551 Å, β = 99.55 °
K ×4; neighbours 6 O at 2.67–2.90 Å
K ×8; neighbours 6 O at 2.73–2.91 Å
Na ×4; neighbours 6 O at 2.59–2.61 Å
Th ×4; neighbours 6 O at 2.33 Å
Th ×4; neighbours 6 O at 2.33 Å
O ×8; neighbours 2 Th at 2.33 Å, 1 Na at 2.60 Å, 3 K at 2.73–2.91 Å
O ×8; neighbours 2 Th at 2.33 Å, 1 Na at 2.61 Å, 3 K at 2.73–2.91 Å
O ×8; neighbours 2 Th at 2.33 Å, 1 Na at 2.59 Å, 3 K at 2.67–2.82 Å
Volume 210.3 Å³ per formula unit, formation energy -796 kcal/mol

Ti3S2
Space group R32 (No. 155), 15 atoms in the conventional cell
Cell: a = 5.434 Å, c = 9.641 Å
Ti ×9; neighbours 4 S at 2.41–2.44 Å
S ×6; neighbours 6 Ti at 2.41–2.44 Å
Volume 82.2 Å³ per formula unit, formation energy -121 kcal/mol